Relaxed crystal structure (computed, ±0.03 eV per atom)

### WO5
Space group P1 (No. 1), 24 atoms in the conventional cell
Cell: a = 3.734 Å, b = 9.523 Å, c = 11.180 Å, α = 105.98 °, β = 90.42 °, γ = 90.00 °
W ×1 at 0.4981 0.5808 0.9140; neighbours 6 O at 1.69–2.36 Å
W ×1 at 0.0018 0.4194 0.0860; neighbours 6 O at 1.69–2.36 Å
W ×1 at 0.5047 0.9194 0.0860; neighbours 6 O at 1.69–2.36 Å
W ×1 at 0.0009 0.0807 0.9140; neighbours 6 O at 1.69–2.36 Å
O ×1 at 0.4986 0.7526 0.8855; neighbours 2 W at 1.75–2.36 Å
O ×1 at 0.0034 0.2475 0.1145; neighbours 2 W at 1.75–2.36 Å
O ×1 at 0.5042 0.7475 0.1146; neighbours 2 W at 1.75–2.36 Å
O ×1 at 0.9993 0.2526 0.8855; neighbours 2 W at 1.75–2.36 Å
O ×1 at 0.9993 0.5623 0.9638; neighbours 3 W at 1.97–2.18 Å
O ×1 at 0.5009 0.4378 0.0363; neighbours 3 W at 1.97–2.18 Å
O ×1 at 0.0035 0.9378 0.0363; neighbours 3 W at 1.97–2.18 Å
O ×1 at 0.5019 0.0623 0.9638; neighbours 3 W at 1.97–2.18 Å
O ×1 at 0.4939 0.4630 0.7703; neighbours 1 W at 1.69 Å
O ×1 at 0.0039 0.5371 0.2297; neighbours 1 W at 1.69 Å
O ×1 at 0.5089 0.0373 0.2296; neighbours 1 W at 1.69 Å
O ×1 at 0.9987 0.9629 0.7704; neighbours 1 W at 1.69 Å
O ×1 at 0.7488 0.6244 0.4987; neighbours 1 O at 1.21 Å
O ×1 at 0.2488 0.3748 0.5004; neighbours 1 O at 1.21 Å
O ×1 at 0.2461 0.8754 0.5006; neighbours 1 O at 1.21 Å
O ×1 at 0.7457 0.1248 0.5003; neighbours 1 O at 1.21 Å
O ×1 at 0.7365 0.6618 0.6108; neighbours 1 O at 1.21 Å
O ×1 at 0.2291 0.3351 0.3883; neighbours 1 O at 1.21 Å
O ×1 at 0.2587 0.8387 0.3884; neighbours 1 O at 1.21 Å
O ×1 at 0.7640 0.1641 0.6124; neighbours 1 O at 1.21 Å
Volume 95.6 Å³ per formula unit, formation energy -8.32 eV per formula unit

* * *

Relaxed crystal structures (±1.2 kcal/mol per atom)

### BeH8SO8
Space group I-4c2 (No. 120), 72 atoms in the conventional cell
Cell: a = 7.956 Å, c = 10.791 Å
Be ×4 at 0.0000 0.5000 0.7500; neighbours 4 O at 1.61 Å
H ×16 at 0.1258 0.7156 0.8636; neighbours 1 O at 0.98 Å
H ×16 at 0.7308 0.0409 0.3668; neighbours 1 O at 0.99 Å
S ×4 at 0.5000 0.5000 0.5000; neighbours 4 O at 1.47 Å
O ×16 at 0.6389 0.1038 0.3265; neighbours 2 H at 0.98 Å, 1 Be at 1.61 Å
O ×16 at 0.6261 0.4137 0.4227; neighbours 1 S at 1.47 Å
Volume 170.8 Å³ per formula unit, formation energy -611 kcal/mol

### GdMnGe2O7
Space group Cmme (No. 67), 44 atoms in the conventional cell
Cell: a = 7.811 Å, b = 13.473 Å, c = 4.726 Å
Gd ×4 at 0.2500 0.5000 0.5000; neighbours 8 O at 2.35–2.39 Å
Mn ×4 at 0.2500 0.2500 0.5000; neighbours 6 O at 1.91–2.45 Å
Ge ×8 at 0.5000 0.8630 0.9814; neighbours 4 O at 1.73–1.81 Å
O ×4 at 0.5000 0.7500 0.1869; neighbours 2 Ge at 1.81 Å, 2 Mn at 2.45 Å
O ×16 at 0.3271 0.8543 0.7427; neighbours 1 Ge at 1.76 Å, 1 Mn at 1.91 Å, 1 Gd at 2.35 Å
O ×8 at 0.0000 0.0464 0.2402; neighbours 1 Ge at 1.73 Å, 2 Gd at 2.39 Å
Volume 124.3 Å³ per formula unit, formation energy -633 kcal/mol

### H6Si2S
Space group Pbcn (No. 60), 72 atoms in the conventional cell
Cell: a = 7.914 Å, b = 14.483 Å, c = 8.614 Å
Si ×8 at 0.2423 0.4716 0.8963; neighbours 3 H at 1.47 Å, 1 S at 2.15 Å
Si ×8 at 0.4195 0.2819 0.0081; neighbours 3 H at 1.47 Å, 1 S at 2.15 Å
H ×8 at 0.4202 0.4975 0.8706; neighbours 1 Si at 1.47 Å
H ×8 at 0.1734 0.4266 0.7563; neighbours 1 Si at 1.48 Å
H ×8 at 0.1390 0.5515 0.9421; neighbours 1 Si at 1.47 Å
H ×8 at 0.5840 0.3298 0.0007; neighbours 1 Si at 1.48 Å
H ×8 at 0.3720 0.2480 0.8527; neighbours 1 Si at 1.47 Å
H ×8 at 0.4209 0.2073 0.1239; neighbours 1 Si at 1.47 Å
S ×8 at 0.2301 0.3769 0.0878; neighbours 2 Si at 2.15 Å
Volume 123.4 Å³ per formula unit, formation energy -29 kcal/mol

### Ca3GeO
Space group Imma (No. 74), 20 atoms in the conventional cell
Cell: a = 6.642 Å, b = 9.394 Å, c = 6.668 Å
Ca ×8 at 0.2500 0.4803 0.7500; neighbours 2 O at 2.36 Å, 4 Ge at 3.19–3.46 Å
Ca ×4 at 0.0000 0.2500 0.0389; neighbours 2 O at 2.36 Å, 4 Ge at 3.08–3.59 Å
Ge ×4 at 0.5000 0.7500 0.0008; neighbours 12 Ca at 3.08–3.59 Å
O ×4 at 0.0000 0.0000 0.0000; neighbours 6 Ca at 2.36 Å
Volume 104.0 Å³ per formula unit, formation energy -197 kcal/mol

### MgCd2Co4O8
Space group P1 (No. 1), 15 atoms in the conventional cell
Cell: a = 5.787 Å, b = 5.810 Å, c = 6.346 Å, α = 62.94 °, β = 89.17 °, γ = 61.05 °
Mg ×1 at 0.8639 0.4930 0.6319; neighbours 6 O at 2.00–2.17 Å
Cd ×1 at 0.0450 0.8988 0.1141; neighbours 4 O at 2.10–2.31 Å
Cd ×1 at 0.6865 0.5662 0.1547; neighbours 4 O at 2.10–2.33 Å
Co ×1 at 0.8743 0.9638 0.6386; neighbours 6 O at 2.01–2.22 Å, 2 Co at 2.48–2.56 Å
Co ×1 at 0.3622 0.7361 0.6309; neighbours 6 O at 2.02–2.18 Å, 1 Co at 2.48 Å
Co ×1 at 0.3680 0.2289 0.1356; neighbours 4 O at 1.84–1.88 Å
Co ×1 at 0.3694 0.2295 0.6358; neighbours 6 O at 1.94–2.01 Å, 1 Co at 2.56 Å
O ×1 at 0.1023 0.6665 0.4950; neighbours 3 Co at 1.95–2.18 Å, 1 Mg at 2.05 Å, 1 Cd at 2.10 Å
O ×1 at 0.5328 0.8143 0.3459; neighbours 2 Co at 1.84–2.02 Å, 1 Mg at 2.00 Å, 1 Cd at 2.16 Å
O ×1 at 0.2072 0.1897 0.9093; neighbours 2 Co at 1.88–1.94 Å, 1 Mg at 2.01 Å, 1 Cd at 2.22 Å
O ×1 at 0.6589 0.2482 0.7852; neighbours 3 Co at 2.01–2.18 Å, 1 Mg at 2.17 Å, 1 Cd at 2.31 Å
O ×1 at 0.6353 0.7890 0.7744; neighbours 3 Co at 1.97–2.05 Å, 1 Cd at 2.10 Å, 1 Mg at 2.17 Å
O ×1 at 0.2057 0.6450 0.9267; neighbours 3 Co at 1.84–2.03 Å, 1 Cd at 2.17 Å
O ×1 at 0.5296 0.2710 0.3607; neighbours 3 Co at 1.88–2.02 Å, 1 Cd at 2.22 Å
O ×1 at 0.0797 0.2184 0.4820; neighbours 3 Co at 1.99–2.22 Å, 1 Mg at 2.10 Å, 1 Cd at 2.33 Å
Volume 160.3 Å³ per formula unit, formation energy -470 kcal/mol

### CuInSe2
Space group I4_1/amd (No. 141), 16 atoms in the conventional cell, origin choice 2
Cell: a = 5.460 Å, c = 10.742 Å
In ×4 at 0.5000 0.7500 0.3750; neighbours 6 Se at 2.72 Å
Cu ×4 at 0.0000 0.2500 0.3750; neighbours 6 Se at 2.65–2.73 Å
Se ×8 at 0.5000 0.2500 0.8785; neighbours 3 Cu at 2.65–2.73 Å, 3 In at 2.72 Å
Volume 80.1 Å³ per formula unit, formation energy -36 kcal/mol
Same arrangement of atoms: AgBiSe2, LiMnO2, NaNdS2, Ba2NF